# Crystal structures (computed, ±0.05 eV per atom)

Mn2As
Space group P4/nmm (No. 129), 6 atoms in the conventional cell, origin choice 2
Cell: a = 3.744 Å, c = 6.350 Å
Mn ×2 at 0.2500 0.2500 0.3338; neighbours 5 As at 2.55–2.68 Å, 12 Mn at 2.83–3.74 Å
Mn ×2 at 0.2500 0.7500 0.0000; neighbours 4 As at 2.51 Å, 12 Mn at 2.65–3.74 Å
As ×2 at 0.2500 0.2500 0.7358; neighbours 9 Mn at 2.51–2.68 Å
Volume 44.5 Å³ per formula unit, formation energy -0.95 eV per formula unit

NdEr3
Space group P6_3/mmc (No. 194), 8 atoms in the conventional cell
Cell: a = 7.116 Å, c = 5.648 Å
Nd ×2 at 0.3333 0.6667 0.7500; neighbours 12 Er at 3.50–3.56 Å, 6 Nd at 4.99 Å
Er ×6 at 0.1654 0.3309 0.2500; neighbours 8 Er at 3.48–3.58 Å, 4 Nd at 3.50–3.56 Å
Volume 123.8 Å³ per formula unit, formation energy 0.04 eV per formula unit
Same arrangement of atoms: PrHo3, Mg3Th, WRu3

LiNb2Te4Cl10O
Space group P1 (No. 1), 18 atoms in the conventional cell
Cell: a = 6.718 Å, b = 8.381 Å, c = 8.835 Å, α = 82.11 °, β = 86.35 °, γ = 74.70 °
Li ×1 at 0.1145 0.5107 0.5614; neighbours 4 Cl at 2.33–2.59 Å
Nb ×1 at 0.5122 0.6508 0.6511; neighbours 1 O at 2.02 Å, 5 Cl at 2.31–2.50 Å
Nb ×1 at 0.5139 0.3417 0.3715; neighbours 1 O at 1.80 Å, 5 Cl at 2.31–2.55 Å
Te ×1 at 0.1890 0.8852 0.1765; neighbours 2 Te at 2.68 Å
Te ×1 at 0.0934 0.1859 0.0102; neighbours 2 Te at 2.68 Å
Te ×1 at 0.9208 0.7904 0.0182; neighbours 2 Te at 2.68 Å
Te ×1 at 0.8240 0.0914 0.8522; neighbours 2 Te at 2.68 Å
Cl ×1 at 0.4805 0.1400 0.1973; neighbours 1 Nb at 2.50 Å
Cl ×1 at 0.3800 0.4688 0.8355; neighbours 1 Nb at 2.37 Å
Cl ×1 at 0.8353 0.1722 0.4356; neighbours 1 Nb at 2.31 Å
Cl ×1 at 0.1521 0.5053 0.2898; neighbours 1 Li at 2.40 Å, 1 Nb at 2.55 Å
Cl ×1 at 0.6293 0.4983 0.1608; neighbours 1 Nb at 2.34 Å
Cl ×1 at 0.3222 0.2026 0.5578; neighbours 1 Nb at 2.39 Å, 1 Li at 2.59 Å
Cl ×1 at 0.8578 0.4821 0.7447; neighbours 1 Li at 2.33 Å, 1 Nb at 2.50 Å
Cl ×1 at 0.6736 0.7876 0.4559; neighbours 1 Nb at 2.31 Å
Cl ×1 at 0.1650 0.7893 0.5814; neighbours 1 Nb at 2.39 Å, 1 Li at 2.48 Å
Cl ×1 at 0.5112 0.8450 0.8261; neighbours 1 Nb at 2.39 Å
O ×1 at 0.5104 0.4884 0.5027; neighbours 2 Nb at 1.80–2.02 Å
Volume 475.1 Å³ per formula unit, formation energy -22.05 eV per formula unit

KLaAlBiO6
Space group F-43m (No. 216), 40 atoms in the conventional cell
Cell: a = 7.876 Å
K ×4 at 0.2500 0.2500 0.2500; neighbours 12 O at 2.79 Å
La ×4 at 0.7500 0.7500 0.7500; neighbours 12 O at 2.79 Å
Al ×4 at 0.0000 0.5000 0.5000; neighbours 6 O at 1.90 Å
Bi ×4 at 0.0000 0.5000 0.0000; neighbours 6 O at 2.04 Å
O ×24 at 0.7406 0.5000 0.0000; neighbours 1 Al at 1.90 Å, 1 Bi at 2.04 Å, 2 K at 2.79 Å, 2 La at 2.79 Å
Volume 122.1 Å³ per formula unit, formation energy -23.62 eV per formula unit
Same arrangement of atoms: BaLaCrMoO6, NaSrPrBiO6, SrEuCrBiO6, BaInHfSbO6

V2O5
Space group P1 (No. 1), 105 atoms in the conventional cell
Cell: a = 11.772 Å, b = 11.797 Å, c = 12.338 Å, α = 94.31 °, β = 96.11 °, γ = 90.66 °
V: neighbours 4 to 6 O at 1.57–2.31 Å, 0 to 1 V at 2.71–2.87 Å
O: neighbours 1 to 3 V at 1.57–2.31 Å, 0 to 1 O at 1.45 Å
Volume 113.2 Å³ per formula unit, formation energy -15.29 eV per formula unit

Cu3NiH6Cl2O6
Space group R-3m (No. 166), 54 atoms in the conventional cell
Cell: a = 6.834 Å, c = 13.721 Å
Cu ×9 at 0.5000 0.0000 0.0000; neighbours 4 O at 1.98 Å, 2 Cl at 2.77 Å
Ni ×3 at 0.3333 0.6667 0.1667; neighbours 6 O at 2.07 Å
H ×18 at 0.9325 0.4662 0.2413; neighbours 1 O at 0.97 Å
Cl ×6 at 0.3333 0.6667 0.4747; neighbours 3 Cu at 2.77 Å
O ×18 at 0.2074 0.4148 0.0622; neighbours 1 H at 0.97 Å, 2 Cu at 1.98 Å, 1 Ni at 2.07 Å
Volume 185.0 Å³ per formula unit, formation energy -19.27 eV per formula unit
Same arrangement of atoms: ZnCu3H6Cl2O6

KNi4EuO12
Space group Pm (No. 6), 18 atoms in the conventional cell
Cell: a = 5.189 Å, b = 7.207 Å, c = 5.239 Å, β = 93.74 °
K ×1 at 0.0006 0.5000 0.0066; neighbours 12 O at 2.55–3.00 Å
Eu ×1 at 0.5061 0.0000 0.4989; neighbours 12 O at 2.32–2.93 Å
Ni ×2 at 0.5057 0.2613 0.9870; neighbours 6 O at 1.83–2.02 Å
Ni ×2 at 0.9897 0.7426 0.5023; neighbours 6 O at 1.84–1.94 Å
O ×2 at 0.2511 0.2339 0.2596; neighbours 2 Ni at 1.93–2.02 Å, 1 Eu at 2.44 Å, 1 K at 2.63 Å
O ×2 at 0.7740 0.2045 0.7725; neighbours 2 Ni at 1.89 Å, 1 Eu at 2.43 Å, 1 K at 2.69 Å
O ×2 at 0.2526 0.1846 0.7448; neighbours 2 Ni at 1.85–1.88 Å, 1 Eu at 2.32 Å, 1 K at 3.00 Å
O ×2 at 0.6913 0.3125 0.2992; neighbours 2 Ni at 1.86–1.88 Å, 1 K at 2.66 Å, 1 Eu at 2.69 Å
O ×1 at 0.4819 0.5000 0.8713; neighbours 2 Ni at 1.83 Å, 2 K at 2.64–2.74 Å
O ×1 at 0.5399 0.0000 0.0587; neighbours 2 Ni at 1.93 Å, 2 Eu at 2.32–2.93 Å
O ×1 at 0.0951 0.5000 0.5349; neighbours 2 Ni at 1.84 Å, 2 K at 2.55–2.78 Å
O ×1 at 0.9451 0.0000 0.4014; neighbours 2 Ni at 1.94 Å, 2 Eu at 2.37–2.92 Å
Volume 195.5 Å³ per formula unit, formation energy -12.47 eV per formula unit

Ce4N2Se3
Space group C2/c (No. 15), 36 atoms in the conventional cell
Cell: a = 13.098 Å, b = 10.153 Å, c = 6.469 Å, β = 90.13 °
Ce ×8 at 0.3754 0.1818 0.0306; neighbours 2 N at 2.33–2.35 Å, 5 Se at 3.12–3.31 Å
Ce ×8 at 0.8353 0.0790 0.0725; neighbours 2 N at 2.32–2.37 Å, 4 Se at 3.01–3.04 Å
Se ×4 at 0.5000 0.4032 0.2500; neighbours 6 Ce at 3.01–3.12 Å
Se ×8 at 0.3853 0.8702 0.0361; neighbours 6 Ce at 3.02–3.31 Å
N ×8 at 0.2054 0.1250 0.0854; neighbours 4 Ce at 2.32–2.37 Å
Volume 215.1 Å³ per formula unit, formation energy -18.35 eV per formula unit